Lowest-energy products of mixtures of solids, 0 K (calculated)

MnBr2 + GeBr4: no products of lower energy found
P2S3 + 3 Fe → FeP + FeS2 + FePS   -330 ± 30 kJ/mol
CoI2 + NbI5: no products of lower energy found
4 CdS + 3 Sm → 4 Cd + Sm3S4   -1039 ± 40 kJ/mol

---

5 PdTe2 + 10 In ⟶ Pd5In3 + In7Te10   -650 ± 90 kJ/mol
HfI4 + AcI3: no products of lower energy found
ZrF4 + Ti: no products of lower energy found
Dy2O3 + UO3: no products of lower energy found
Sb2O3 + Au: no products of lower energy found
PdF2 + DyF3: no products of lower energy found